# Crystal structures of MgMn8O8F8 (computed, from a machine-learned potential, ±4 kcal/mol)

A) P1, 279.0 Å³ per formula unit, energy above the lowest 9.3 kcal/mol; a = 4.751 Å, b = 4.842 Å, c = 12.145 Å, α = 89.2 °, β = 88.0 °, γ = 87.5 °
   Mg: 3 F at 1.88–1.99 Å, 3 O at 1.93–2.09 Å
   Mn: 3 O at 1.82–2.12 Å, 3 F at 1.96–2.45 Å
   O: 3 Mn at 1.82–2.12 Å, 0 to 1 Mg at 1.93–2.09 Å
   F: 3 Mn at 1.96–2.45 Å, 0 to 1 Mg at 1.88–1.99 Å
B) P1, 276.0 Å³ per formula unit, energy above the lowest 6.5 kcal/mol; a = 4.669 Å, b = 4.812 Å, c = 12.297 Å, α = 87.9 °, β = 88.7 °, γ = 88.4 °
   Mg: 3 F at 1.86–1.98 Å, 3 O at 1.93–2.11 Å
   Mn: 3 O at 1.84–2.10 Å, 3 F at 1.96–2.47 Å
   O: 3 Mn at 1.84–2.10 Å, 0 to 1 Mg at 1.93–2.11 Å
   F: 3 Mn at 1.96–2.47 Å, 0 to 1 Mg at 1.86–1.98 Å
C) P1, 285.7 Å³ per formula unit, energy above the lowest 0.0 kcal/mol; a = 4.830 Å, b = 4.878 Å, c = 12.200 Å, α = 86.6 °, β = 87.4 °, γ = 85.4 °
   Mg: 3 F at 1.88–2.13 Å, 3 O at 1.89–2.29 Å
   Mn: 2 to 3 O at 1.79–2.17 Å, 2 to 3 F at 1.99–2.43 Å, 0 to 1 Mn at 2.81 Å
   O: 2 to 3 Mn at 1.79–2.17 Å, 0 to 1 Mg at 1.89–2.29 Å
   F: 0 to 1 Mg at 1.88–2.13 Å, 2 to 3 Mn at 1.99–2.43 Å
D) P1, 279.6 Å³ per formula unit, energy above the lowest 0.2 kcal/mol; a = 4.743 Å, b = 4.751 Å, c = 12.436 Å, α = 88.5 °, β = 86.3 °, γ = 89.2 °
   Mg: 3 F at 1.88–2.37 Å, 3 O at 1.92–2.19 Å
   Mn: 2 to 3 O at 1.81–2.10 Å, 2 to 3 F at 1.97–2.59 Å, 0 to 1 Mn at 2.80 Å
   O: 2 to 3 Mn at 1.81–2.10 Å, 0 to 1 Mg at 1.92–2.19 Å
   F: 2 to 3 Mn at 1.97–2.59 Å, 0 to 1 Mg at 1.88–2.37 Å

---

# Crystal structures of MgMn5O9F (±2 kcal/mol)

1) P1, 177.3 Å³ per formula unit, energy above the lowest 15.6 kcal/mol
   Mg: 1 F at 2.00 Å, 5 O at 2.12–2.16 Å
   Mn: 5 to 6 O at 1.87–2.13 Å, 0 to 1 F at 2.11–2.30 Å
   O: 3 Mn at 1.87–2.13 Å, 0 to 1 Mg at 2.12–2.16 Å
   F: 1 Mg at 2.00 Å, 3 Mn at 2.11–2.30 Å

2) P1, 178.2 Å³ per formula unit, energy above the lowest 8.0 kcal/mol
   Mg: 1 F at 2.01 Å, 5 O at 2.06–2.16 Å
   Mn: 5 to 6 O at 1.84–2.15 Å, 0 to 1 F at 2.17–2.45 Å
   O: 3 Mn at 1.84–2.15 Å, 0 to 1 Mg at 2.06–2.16 Å
   F: 1 Mg at 2.01 Å, 3 Mn at 2.17–2.45 Å

3) P1, 181.3 Å³ per formula unit, energy above the lowest 0.0 kcal/mol
   Mg: 6 O at 2.06–2.13 Å
   Mn: 5 to 6 O at 1.86–2.27 Å, 0 to 1 F at 1.92–2.27 Å, 0 to 1 Mn at 2.81 Å
   O: 3 Mn at 1.86–2.27 Å, 0 to 1 Mg at 2.06–2.13 Å
   F: 3 Mn at 1.92–2.27 Å

---

# Crystal structures of LiMn6O4F8 (±3 kcal/mol)

A) P1, 219.2 Å³ per formula unit, energy above the lowest 12.2 kcal/mol; a = 4.911 Å, b = 5.758 Å, c = 7.817 Å, α = 85.9 °, β = 86.3 °, γ = 84.9 °
   Li: 2 F at 1.85 Å, 3 O at 2.01–2.22 Å
   Mn: 2 to 5 F at 1.95–2.39 Å, 1 to 3 O at 1.80–2.20 Å
   O: 3 Mn at 1.80–2.20 Å, 0 to 1 Li at 2.01–2.22 Å
   F: 0 to 1 Li at 1.85 Å, 2 to 3 Mn at 1.95–2.39 Å

B) P1, 230.2 Å³ per formula unit, energy above the lowest 22.2 kcal/mol; a = 5.156 Å, b = 5.796 Å, c = 7.890 Å, α = 83.7 °, β = 81.8 °, γ = 82.2 °
   Li: 4 F at 1.87–2.09 Å, 1 O at 1.89 Å
   Mn: 1 to 3 O at 1.79–2.27 Å, 2 to 5 F at 1.90–2.36 Å
   O: 2 to 4 Mn at 1.79–2.27 Å, 0 to 1 Li at 1.89 Å
   F: 0 to 1 Li at 1.87–2.09 Å, 2 to 3 Mn at 1.90–2.36 Å

C) P1, 223.2 Å³ per formula unit, energy above the lowest 12.7 kcal/mol; a = 4.977 Å, b = 5.851 Å, c = 7.729 Å, α = 84.3 °, β = 88.2 °, γ = 85.5 °
   Li: 3 F at 1.84–2.37 Å, 2 O at 1.90–1.98 Å
   Mn: 1 to 3 O at 1.81–2.07 Å, 3 to 5 F at 1.96–2.57 Å
   O: 2 to 3 Mn at 1.81–2.07 Å, 0 to 1 Li at 1.90–1.98 Å
   F: 3 Mn at 1.96–2.57 Å, 0 to 1 Li at 1.84–2.37 Å

D) P1, 211.3 Å³ per formula unit, energy above the lowest 0.0 kcal/mol; a = 5.064 Å, b = 5.210 Å, c = 8.091 Å, α = 90.4 °, β = 93.6 °, γ = 97.4 °
   Li: 5 F at 1.96–2.25 Å, 1 O at 1.98 Å
   Mn: 1 to 3 O at 1.83–2.36 Å, 3 to 5 F at 1.91–2.43 Å
   O: 3 to 4 Mn at 1.83–2.36 Å, 0 to 1 Li at 1.98 Å
   F: 0 to 1 Li at 1.96–2.25 Å, 2 to 4 Mn at 1.91–2.43 Å

E) P1, 211.2 Å³ per formula unit, energy above the lowest 10.6 kcal/mol; a = 4.931 Å, b = 5.443 Å, c = 7.881 Å, α = 89.4 °, β = 87.1 °, γ = 88.9 °
   Li: 4 F at 1.84–2.03 Å, 1 O at 1.89 Å
   Mn: 3 to 4 F at 1.94–2.44 Å, 2 to 3 O at 1.81–2.21 Å
   O: 3 to 4 Mn at 1.81–2.21 Å, 0 to 1 Li at 1.89 Å
   F: 2 to 3 Mn at 1.94–2.44 Å, 0 to 1 Li at 1.84–2.03 Å

F) P1, 214.5 Å³ per formula unit, energy above the lowest 16.8 kcal/mol; a = 4.842 Å, b = 5.570 Å, c = 7.985 Å, α = 86.8 °, β = 88.5 °, γ = 86.2 °
   Li: 3 F at 1.81–2.07 Å, 2 O at 1.87–1.91 Å
   Mn: 2 to 5 F at 2.00–2.35 Å, 1 to 3 O at 1.82–2.19 Å
   O: 3 Mn at 1.82–2.19 Å, 0 to 1 Li at 1.87–1.91 Å
   F: 2 to 3 Mn at 2.00–2.35 Å, 0 to 1 Li at 1.81–2.07 Å

---

# Crystal structures of Li2MnPO4F (±7 meV/atom)

A) P2_1/c, 93.6 Å³ per formula unit, energy above the lowest 0 meV/atom
   Li: 1 to 2 F at 1.92–2.16 Å, 3 O at 1.92–2.19 Å
   Mn: 4 O at 2.07–2.18 Å, 2 F at 2.19–2.40 Å
   P: 4 O at 1.53–1.55 Å
   O: 1 P at 1.53–1.55 Å, 1 to 2 Li at 1.92–2.19 Å, 1 Mn at 2.07–2.18 Å
   F: 3 Li at 1.92–2.16 Å, 2 Mn at 2.19–2.40 Å

B) P1, 96.1 Å³ per formula unit, energy above the lowest 48 meV/atom
   Li: 2 to 5 O at 1.85–2.46 Å, 1 to 2 F at 1.84–2.11 Å
   Mn: 4 O at 2.05–2.22 Å, 2 F at 2.09–2.58 Å
   P: 4 O at 1.51–1.56 Å
   O: 1 P at 1.51–1.56 Å, 0 to 3 Li at 1.85–2.46 Å, 1 Mn at 2.05–2.22 Å
   F: 2 to 4 Li at 1.84–2.11 Å, 2 Mn at 2.09–2.58 Å

C) Pnma, 93.5 Å³ per formula unit, energy above the lowest 4 meV/atom
   Li: 0 to 1 F at 1.86 Å, 4 O at 2.02–2.23 Å
   Mn: 4 O at 2.10–2.14 Å, 2 F at 2.18 Å
   P: 4 O at 1.52–1.55 Å
   O: 1 P at 1.52–1.55 Å, 1 to 3 Li at 2.02–2.23 Å, 0 to 2 Mn at 2.10–2.14 Å
   F: 1 Li at 1.86 Å, 2 Mn at 2.18 Å

D) P1, 94.1 Å³ per formula unit, energy above the lowest 26 meV/atom
   Li: 1 to 2 F at 1.86–2.10 Å, 3 to 4 O at 1.90–2.16 Å
   Mn: 4 O at 2.10–2.21 Å, 2 F at 2.10–2.26 Å
   P: 4 O at 1.52–1.55 Å
   O: 1 P at 1.52–1.55 Å, 0 to 2 Li at 1.90–2.16 Å, 1 Mn at 2.10–2.21 Å
   F: 2 to 3 Li at 1.86–2.10 Å, 2 Mn at 2.10–2.26 Å

E) Pbcn, 93.0 Å³ per formula unit, energy above the lowest 18 meV/atom
   Li: 3 to 4 O at 1.94–2.23 Å, 2 F at 1.93–2.22 Å
   Mn: 4 O at 2.09–2.21 Å, 2 F at 2.11–2.30 Å
   P: 4 O at 1.51–1.56 Å
   O: 1 P at 1.51–1.56 Å, 0 to 2 Mn at 2.09–2.21 Å, 1 to 3 Li at 1.94–2.23 Å
   F: 2 Mn at 2.11–2.30 Å, 4 Li at 1.93–2.22 Å

---

# Relaxed crystal structures (±0.05 eV/atom)

Li2MnF6
Space group I4/mmm (No. 139), 18 atoms in the conventional cell
Cell: a = 6.089 Å, c = 5.980 Å
Li ×4 at 0.5000 0.0000 0.7500
Mn ×2 at 0.0000 0.0000 0.0000
F ×8 at 0.2013 0.5000 0.5000
F ×4 at 0.5000 0.5000 0.2065
Volume 110.9 Å³ per formula unit, formation energy -2.747 eV/atom
Same arrangement of atoms: Li2VF6

---

PrBC
Space group P2_12_12_1 (No. 19), 60 atoms in the conventional cell
Cell: a = 8.389 Å, b = 8.422 Å, c = 12.215 Å
Pr ×4 at 0.8407 0.0074 0.9178
Pr ×4 at 0.5593 0.6974 0.6347
Pr ×4 at 0.7534 0.7087 0.1691
Pr ×4 at 0.1548 0.9070 0.0961
Pr ×4 at 0.4511 0.5968 0.3601
B ×4 at 0.9781 0.1070 0.4603
B ×4 at 0.6195 0.3981 0.2131
B ×4 at 0.8090 0.6927 0.4907
B ×4 at 0.0626 0.2029 0.6796
B ×4 at 0.6041 0.9734 0.7401
C ×4 at 0.1472 0.1034 0.9086
C ×4 at 0.4458 0.3879 0.6597
C ×4 at 0.7540 0.7023 0.3773
C ×4 at 0.9699 0.6949 0.9402
C ×4 at 0.6453 0.9986 0.6257
Volume 43.2 Å³ per formula unit, formation energy -0.477 eV/atom

---

Li17W19O57
Space group P1 (No. 1), 93 atoms in the conventional cell
Cell: a = 8.627 Å, b = 8.633 Å, c = 16.388 Å, α = 84.01 °, β = 77.87 °, γ = 66.58 °
Li: neighbours 4 O at 1.96–2.17 Å
W: neighbours 6 O at 1.86–2.02 Å
O: neighbours 2 W at 1.86–2.02 Å, 0 to 3 Li at 1.96–2.17 Å
Volume 1094.5 Å³ per formula unit, formation energy -2.189 eV/atom

---

# Crystal structures of MnF2 (±0.5 kcal/mol)

a) P-42m, 34.3 Å³ per formula unit, energy above the lowest 2.5 kcal/mol
   Mn: 8 F at 2.11–2.38 Å
   Mn: 8 F at 2.12–2.36 Å
   Mn: 8 F at 2.22–2.24 Å
   F: 4 Mn at 2.11–2.36 Å
   F: 4 Mn at 2.12–2.38 Å
b) P4_2/mnm, 38.8 Å³ per formula unit, energy above the lowest 0.0 kcal/mol
   Mn: 6 F at 2.09–2.12 Å
   F: 3 Mn at 2.09–2.12 Å
c) P-42m, 34.2 Å³ per formula unit, energy above the lowest 2.5 kcal/mol
   Mn: 8 F at 2.11–2.38 Å
   Mn: 8 F at 2.15–2.32 Å
   Mn: 8 F at 2.21–2.25 Å
   F: 4 Mn at 2.11–2.32 Å
   F: 4 Mn at 2.15–2.38 Å
d) Pbcn, 38.1 Å³ per formula unit, energy above the lowest 0.1 kcal/mol
   Mn: 6 F at 2.08–2.16 Å
   F: 3 Mn at 2.08–2.16 Å